# Crystal structure (calculated, from a machine-learned potential, ±0.05 eV/atom)

Os4H3C12IO12
Space group C2/c (No. 15), 128 atoms in the conventional cell
Cell: a = 17.100 Å, b = 7.906 Å, c = 17.301 Å, β = 118.39 °
H ×8 at 0.6217 0.8297 0.8396; neighbours 2 Os at 1.75–1.80 Å
H ×4 at 0.5000 0.1158 0.7500; neighbours 2 Os at 1.78 Å
Os ×8 at 0.4554 0.7707 0.6257; neighbours 1 H at 1.75 Å, 3 C at 1.88–1.93 Å, 1 I at 2.75 Å
Os ×8 at 0.5876 0.9874 0.7545; neighbours 2 H at 1.78–1.80 Å, 3 C at 1.90–1.94 Å, 1 Os at 2.93 Å
C ×8 at 0.3547 0.6374 0.5459; neighbours 1 O at 1.14 Å, 1 Os at 1.93 Å
C ×8 at 0.5386 0.6766 0.5921; neighbours 1 O at 1.14 Å, 1 Os at 1.92 Å
C ×8 at 0.4213 0.9473 0.5435; neighbours 1 O at 1.15 Å, 1 Os at 1.88 Å
C ×8 at 0.6612 0.1454 0.8466; neighbours 1 O at 1.14 Å, 1 Os at 1.94 Å
C ×8 at 0.1810 0.3691 0.7472; neighbours 1 O at 1.14 Å, 1 Os at 1.91 Å
C ×8 at 0.5751 0.1405 0.6647; neighbours 1 O at 1.14 Å, 1 Os at 1.90 Å
I ×4 at 0.5000 0.5198 0.7500; neighbours 2 Os at 2.75 Å
O ×8 at 0.7930 0.0668 0.4961; neighbours 1 C at 1.14 Å
O ×8 at 0.0873 0.1139 0.5733; neighbours 1 C at 1.14 Å
O ×8 at 0.8972 0.5510 0.4908; neighbours 1 C at 1.15 Å
O ×8 at 0.2029 0.7438 0.8977; neighbours 1 C at 1.14 Å
O ×8 at 0.2372 0.2982 0.7429; neighbours 1 C at 1.14 Å
O ×8 at 0.0692 0.7355 0.6122; neighbours 1 C at 1.14 Å
Volume 514.4 Å³ per formula unit, formation energy -0.630 eV/atom

---

# Crystal structures (±0.05 eV per atom)

### CaW4O8
Space group I4/m (No. 87), 26 atoms in the conventional cell
Cell: a = 9.845 Å, c = 2.877 Å
Ca ×2 at 0.5000 0.5000 0.5000; neighbours 8 O at 2.47 Å
W ×8 at 0.8134 0.6633 0.5000; neighbours 6 O at 2.02–2.12 Å, 4 W at 2.56–2.88 Å
O ×8 at 0.0409 0.3326 0.0000; neighbours 3 W at 2.02 Å
O ×8 at 0.6630 0.6225 0.0000; neighbours 3 W at 2.10–2.12 Å, 2 Ca at 2.47 Å
Volume 139.4 Å³ per formula unit, formation energy -28.10 eV per formula unit
Same arrangement of atoms: CaMo4O8

### YbSmZn2
Space group Fm-3m (No. 225), 16 atoms in the conventional cell
Cell: a = 7.207 Å
Yb ×4 at 0.0000 0.0000 0.0000; neighbours 8 Zn at 3.12 Å, 6 Sm at 3.60 Å
Sm ×4 at 0.0000 0.0000 0.5000; neighbours 8 Zn at 3.12 Å, 6 Yb at 3.60 Å
Zn ×8 at 0.7500 0.7500 0.2500; neighbours 4 Sm at 3.12 Å, 4 Yb at 3.12 Å
Volume 93.6 Å³ per formula unit, formation energy -1.22 eV per formula unit
Same arrangement of atoms: Mg2AcPr, NaCeTl2, DyLuCd2, PmPrTl2

### CsMoPO6
Space group Fddd (No. 70), 144 atoms in the conventional cell, origin choice 2
Cell: a = 10.910 Å, b = 12.618 Å, c = 16.069 Å
Cs ×16 at 0.5679 0.3750 0.8750; neighbours 16 O at 2.97–3.99 Å
Mo ×16 at 0.3750 0.6579 0.8750; neighbours 6 O at 1.70–2.20 Å
P ×16 at 0.8750 0.3750 0.0051; neighbours 4 O at 1.52–1.55 Å
O ×32 at 0.4373 0.7898 0.9535; neighbours 1 P at 1.52 Å, 1 Mo at 2.20 Å, 2 Cs at 3.14–3.45 Å
O ×32 at 0.5311 0.6798 0.8135; neighbours 1 P at 1.55 Å, 1 Mo at 1.99 Å, 3 Cs at 3.12–3.99 Å
O ×32 at 0.6865 0.8218 0.0553; neighbours 1 Mo at 1.70 Å, 3 Cs at 2.97–3.89 Å
Volume 138.3 Å³ per formula unit, formation energy -21.22 eV per formula unit